# Relaxed crystal structures (computed, from a machine-learned potential, ±0.05 eV/atom)

Ba2PrZrO6
Space group Pn-3 (No. 201), 40 atoms in the conventional cell, origin choice 2
Cell: a = 8.561 Å
Ba ×2 at 0.2500 0.2500 0.2500; neighbours 12 O at 3.03 Å
Ba ×6 at 0.7500 0.7500 0.2500; neighbours 12 O at 2.81–3.25 Å
Pr ×4 at 0.5000 0.5000 0.5000; neighbours 6 O at 2.21 Å
Zr ×4 at 0.0000 0.0000 0.0000; neighbours 6 O at 2.09 Å
O ×24 at 0.9826 0.0188 0.2433; neighbours 1 Zr at 2.09 Å, 1 Pr at 2.21 Å, 4 Ba at 2.81–3.25 Å
Volume 156.8 Å³ per formula unit, formation energy -3.439 eV/atom
Same arrangement of atoms: Ba2NdWO6, Ba2PrWO6, Ba2CaWO6, Sr2TbSnO6

Tm2OsCd
Space group Fm-3m (No. 225), 16 atoms in the conventional cell
Cell: a = 6.935 Å
Tm ×8 at 0.7500 0.7500 0.7500; neighbours 4 Cd at 3.00 Å, 4 Os at 3.00 Å, 6 Tm at 3.47 Å
Cd ×4 at 0.5000 0.5000 0.5000; neighbours 8 Tm at 3.00 Å, 6 Os at 3.47 Å
Os ×4 at 0.0000 0.0000 0.0000; neighbours 8 Tm at 3.00 Å, 6 Cd at 3.47 Å
Volume 83.4 Å³ per formula unit, formation energy -0.265 eV/atom
Same arrangement of atoms: LiNbIr2, Dy2IrAg, Nb2CrTc, VMn2Ge

YAuSi
Space group P6_3mc (No. 186), 6 atoms in the conventional cell
Cell: a = 4.275 Å, c = 7.528 Å
Y ×2 at 0.0000 0.0000 0.4999; neighbours 6 Si at 2.99–3.22 Å, 6 Au at 3.03–3.18 Å, 8 Y at 3.76–4.27 Å
Si ×2 at 0.6667 0.3333 0.2754; neighbours 3 Au at 2.49 Å, 6 Y at 2.99–3.22 Å
Au ×2 at 0.3333 0.6667 0.2337; neighbours 3 Si at 2.49 Å, 6 Y at 3.03–3.18 Å
Volume 59.6 Å³ per formula unit, formation energy -0.867 eV/atom
Same arrangement of atoms: PrPtSb, PrAuGe, CeAgGe, CePdSb

Cs2SbCl6
Space group I4_1/amd (No. 141), 72 atoms in the conventional cell, origin choice 2
Cell: a = 10.303 Å, c = 20.635 Å
Cs ×16 at 0.7500 0.0227 0.2500; neighbours 12 Cl at 3.48–3.82 Å
Sb ×4 at 0.0000 0.7500 0.1250; neighbours 6 Cl at 2.37 Å
Sb ×4 at 0.5000 0.2500 0.1250; neighbours 6 Cl at 2.63 Å
Cl ×8 at 0.5000 0.7500 0.0027; neighbours 1 Sb at 2.63 Å, 4 Cs at 3.48 Å
Cl ×16 at 0.0000 0.9803 0.1239; neighbours 1 Sb at 2.37 Å, 4 Cs at 3.69–3.80 Å
Cl ×16 at 0.5000 0.5062 0.1298; neighbours 1 Sb at 2.64 Å, 4 Cs at 3.56–3.59 Å
Cl ×8 at 0.0000 0.7500 0.0100; neighbours 1 Sb at 2.37 Å, 4 Cs at 3.82 Å
Volume 273.8 Å³ per formula unit, formation energy -1.617 eV/atom
Same arrangement of atoms: Rb2SbBr6

SrSiO3
Space group P-1 (No. 2), 30 atoms in the conventional cell
Cell: a = 6.906 Å, b = 6.924 Å, c = 9.654 Å, α = 69.61 °, β = 83.23 °, γ = 75.52 °
Sr ×2 at 0.5864 0.2283 0.6506; neighbours 7 O at 2.48–3.07 Å
Sr ×2 at 0.0776 0.4140 0.3366; neighbours 7 O at 2.44–3.30 Å
Sr ×2 at 0.2405 0.2509 0.9980; neighbours 9 O at 2.47–3.37 Å
Si ×2 at 0.0450 0.0183 0.7038; neighbours 4 O at 1.59–1.66 Å
Si ×2 at 0.2694 0.7707 0.9787; neighbours 4 O at 1.59–1.68 Å
Si ×2 at 0.3866 0.6633 0.7073; neighbours 4 O at 1.60–1.66 Å
O ×2 at 0.9681 0.2590 0.6047; neighbours 1 Si at 1.59 Å, 3 Sr at 2.46–2.67 Å
O ×2 at 0.8642 0.8986 0.7386; neighbours 1 Si at 1.61 Å, 3 Sr at 2.44–2.54 Å
O ×2 at 0.1380 0.9950 0.8617; neighbours 2 Si at 1.66–1.68 Å, 2 Sr at 2.80–3.37 Å
O ×2 at 0.1332 0.6040 0.0546; neighbours 1 Si at 1.60 Å, 3 Sr at 2.57–2.61 Å
O ×2 at 0.3821 0.8381 0.0830; neighbours 1 Si at 1.59 Å, 3 Sr at 2.48–2.64 Å
O ×2 at 0.4422 0.6876 0.8613; neighbours 2 Si at 1.65–1.68 Å, 1 Sr at 2.90 Å
O ×2 at 0.7258 0.5248 0.2616; neighbours 1 Si at 1.60 Å, 3 Sr at 2.47–2.65 Å
O ×2 at 0.7641 0.1062 0.3783; neighbours 2 Si at 1.66 Å, 2 Sr at 3.07–3.30 Å
O ×2 at 0.4237 0.3727 0.4007; neighbours 1 Si at 1.60 Å, 3 Sr at 2.46–2.62 Å
Volume 69.8 Å³ per formula unit, formation energy -3.397 eV/atom

CaCeZn2
Space group Fm-3m (No. 225), 16 atoms in the conventional cell
Cell: a = 7.354 Å
Ca ×4 at 0.0000 0.0000 0.5000; neighbours 8 Zn at 3.18 Å, 6 Ce at 3.68 Å
Ce ×4 at 0.5000 0.0000 0.5000; neighbours 8 Zn at 3.18 Å, 6 Ca at 3.68 Å
Zn ×8 at 0.2500 0.7500 0.7500; neighbours 4 Ce at 3.18 Å, 4 Ca at 3.18 Å
Volume 99.4 Å³ per formula unit, formation energy -0.266 eV/atom
Same arrangement of atoms: NaNdHg2, DyHoIn2, CeDyZn2, YbTmHg2

K2OsH3N2O7
Space group P1 (No. 1), 60 atoms in the conventional cell
Cell: a = 7.085 Å, b = 9.006 Å, c = 13.626 Å, α = 76.68 °, β = 83.94 °, γ = 75.43 °
K ×1 at 0.1002 0.3023 0.3224; neighbours 8 O at 2.68–3.20 Å, 2 H at 2.78–2.82 Å
K ×1 at 0.9043 0.6943 0.6695; neighbours 8 O at 2.68–3.06 Å, 1 H at 2.76 Å
K ×1 at 0.4656 0.3559 0.7992; neighbours 7 O at 2.65–3.18 Å
K ×1 at 0.5538 0.6659 0.1970; neighbours 7 O at 2.68–3.51 Å
K ×1 at 0.1065 0.1194 0.5991; neighbours 2 H at 2.66–2.81 Å, 6 O at 2.68–2.81 Å
K ×1 at 0.9064 0.8619 0.3819; neighbours 7 O at 2.73–3.00 Å, 2 H at 2.81–2.84 Å
K ×1 at 0.4038 0.3196 0.0827; neighbours 7 O at 2.65–2.92 Å, 1 H at 2.89 Å
K ×1 at 0.5989 0.7055 0.9116; neighbours 7 O at 2.65–2.83 Å, 1 H at 2.91 Å
H ×1 at 0.7585 0.0769 0.7433
H ×1 at 0.2579 0.9465 0.2471
H ×1 at 0.0636 0.5326 0.4374; neighbours 2 K at 2.82–2.84 Å
H ×1 at 0.8433 0.4063 0.6109; neighbours 1 K at 2.81 Å
H ×1 at 0.3532 0.0285 0.8424
H ×1 at 0.6420 0.9921 0.1438
H ×1 at 0.5668 0.0020 0.1861; neighbours 1 K at 2.89 Å
H ×1 at 0.4293 0.0203 0.8002; neighbours 1 K at 2.91 Å
H ×1 at 0.9256 0.3947 0.6439; neighbours 2 K at 2.66–2.76 Å
H ×1 at 0.9588 0.5345 0.4336; neighbours 2 K at 2.78–2.81 Å
H ×1 at 0.1922 0.9597 0.2045
H ×1 at 0.8221 0.0591 0.7873
Os ×1 at 0.5621 0.3325 0.4717; neighbours 4 O at 1.74–1.97 Å, 2 N at 2.17–2.19 Å
Os ×1 at 0.4418 0.6540 0.5200; neighbours 4 O at 1.74–1.97 Å, 2 N at 2.17 Å
Os ×1 at 0.9607 0.1803 0.9775; neighbours 4 O at 1.74–1.95 Å, 2 N at 2.17–2.19 Å
Os ×1 at 0.0470 0.8308 0.0267; neighbours 4 O at 1.75–1.94 Å, 2 N at 2.18 Å
N ×1 at 0.3833 0.7378 0.6602; neighbours 2 O at 1.24 Å, 1 Os at 2.17 Å
N ×1 at 0.6219 0.2488 0.3321; neighbours 2 O at 1.23 Å, 1 Os at 2.17 Å
N ×1 at 0.0644 0.6594 0.1694; neighbours 2 O at 1.24 Å, 1 Os at 2.18 Å
N ×1 at 0.9486 0.3588 0.8397; neighbours 2 O at 1.24 Å, 1 Os at 2.17 Å
N ×1 at 0.1210 0.6577 0.9306; neighbours 2 O at 1.23 Å, 1 Os at 2.19 Å
N ×1 at 0.8841 0.3599 0.0691; neighbours 2 O at 1.23 Å, 1 Os at 2.19 Å
N ×1 at 0.3795 0.8932 0.4303; neighbours 2 O at 1.23 Å, 1 Os at 2.18 Å
N ×1 at 0.6295 0.0913 0.5594; neighbours 2 O at 1.23 Å, 1 Os at 2.19 Å
O ×1 at 0.0282 0.0039 0.9098; neighbours 2 Os at 1.94 Å
O ×1 at 0.9767 0.0064 0.0944; neighbours 2 Os at 1.94 Å
O ×1 at 0.5000 0.5540 0.4030; neighbours 2 Os at 1.96 Å, 1 K at 2.78 Å
O ×1 at 0.5035 0.4325 0.5891; neighbours 2 Os at 1.96 Å, 1 K at 2.79 Å
O ×1 at 0.0943 0.3628 0.7813; neighbours 1 N at 1.24 Å, 2 K at 2.65–3.06 Å
O ×1 at 0.9205 0.6654 0.2300; neighbours 1 N at 1.24 Å, 3 K at 2.68–3.20 Å
O ×1 at 0.4882 0.2816 0.2739; neighbours 1 N at 1.23 Å, 3 K at 2.66–3.51 Å
O ×1 at 0.5155 0.6984 0.7201; neighbours 1 N at 1.24 Å, 3 K at 2.75–3.12 Å
O ×1 at 0.9975 0.6563 0.8737; neighbours 1 N at 1.23 Å, 2 K at 2.76–2.85 Å
O ×1 at 0.0068 0.3696 0.1239; neighbours 1 N at 1.23 Å, 2 K at 2.75 Å
O ×1 at 0.5100 0.9399 0.3738; neighbours 1 N at 1.23 Å, 1 K at 2.73 Å
O ×1 at 0.5006 0.0394 0.6142; neighbours 1 N at 1.23 Å, 1 K at 2.72 Å
O ×1 at 0.2211 0.8136 0.6849; neighbours 1 N at 1.24 Å, 2 K at 2.68–2.77 Å
O ×1 at 0.7868 0.1786 0.3063; neighbours 1 N at 1.24 Å, 2 K at 2.74–2.77 Å
O ×1 at 0.2177 0.5616 0.1954; neighbours 1 N at 1.24 Å, 3 K at 2.78–2.92 Å
O ×1 at 0.7944 0.4573 0.8162; neighbours 1 N at 1.24 Å, 3 K at 2.76–2.83 Å
O ×1 at 0.3333 0.2946 0.4702; neighbours 1 Os at 1.74 Å, 2 K at 2.71–2.75 Å
O ×1 at 0.6715 0.6900 0.5227; neighbours 1 Os at 1.74 Å, 2 K at 2.74–2.85 Å
O ×1 at 0.1963 0.2069 0.9766; neighbours 1 Os at 1.74 Å, 2 K at 2.67–3.18 Å
O ×1 at 0.8128 0.7998 0.0297; neighbours 1 Os at 1.75 Å, 2 K at 2.72–3.00 Å
O ×1 at 0.2868 0.5696 0.9251; neighbours 1 N at 1.25 Å, 3 K at 2.75–2.84 Å
O ×1 at 0.7177 0.4472 0.0723; neighbours 1 N at 1.24 Å, 3 K at 2.73–2.84 Å
O ×1 at 0.2129 0.9815 0.4300; neighbours 1 N at 1.25 Å, 3 K at 2.81–2.88 Å
O ×1 at 0.7980 0.0063 0.5590; neighbours 1 N at 1.25 Å, 3 K at 2.78–2.94 Å
O ×1 at 0.1886 0.6834 0.5234; neighbours 1 Os at 1.74 Å, 2 K at 2.68–2.84 Å
O ×1 at 0.8150 0.3049 0.4685; neighbours 1 Os at 1.74 Å, 2 K at 2.68–2.81 Å
O ×1 at 0.2996 0.7900 0.0376; neighbours 1 Os at 1.75 Å, 2 K at 2.65–2.81 Å
O ×1 at 0.7088 0.2223 0.9642; neighbours 1 Os at 1.75 Å, 2 K at 2.65–2.83 Å
Volume 204.4 Å³ per formula unit, formation energy -0.781 eV/atom

Li3V12O29
Space group Cm (No. 8), 88 atoms in the conventional cell
Cell: a = 28.000 Å, b = 3.622 Å, c = 10.111 Å, β = 103.25 °
Li ×2 at 0.4949 0.5000 0.6893; neighbours 3 O at 1.90–2.10 Å
Li ×2 at 0.2685 0.0000 0.5245; neighbours 4 O at 1.90–2.02 Å
Li ×2 at 0.0017 0.0000 0.3132; neighbours 3 O at 1.92–2.08 Å
V ×2 at 0.4386 0.5000 0.9211; neighbours 6 O at 1.65–2.26 Å
V ×2 at 0.3519 0.5000 0.6614; neighbours 6 O at 1.63–2.35 Å
V ×2 at 0.3213 0.5000 0.9798; neighbours 6 O at 1.65–2.28 Å
V ×2 at 0.1943 0.5000 0.7865; neighbours 6 O at 1.60–2.27 Å
V ×2 at 0.1074 0.5000 0.5307; neighbours 6 O at 1.60–2.63 Å
V ×2 at 0.0846 0.5000 0.8575; neighbours 6 O at 1.64–2.29 Å
V ×2 at 0.4145 0.0000 0.1397; neighbours 6 O at 1.65–2.25 Å
V ×2 at 0.3928 0.0000 0.4696; neighbours 6 O at 1.60–2.61 Å
V ×2 at 0.3060 0.0000 0.2128; neighbours 6 O at 1.61–2.16 Å
V ×2 at 0.1779 0.0000 0.0196; neighbours 6 O at 1.65–2.24 Å
V ×2 at 0.1492 0.0000 0.3442; neighbours 6 O at 1.59–2.49 Å
V ×2 at 0.0669 0.0000 0.0861; neighbours 6 O at 1.63–2.19 Å
O ×2 at 0.4020 0.5000 0.0895; neighbours 4 V at 1.89–2.28 Å
O ×2 at 0.4367 0.5000 0.7565; neighbours 2 V at 1.65–2.35 Å, 1 Li at 1.90 Å
O ×2 at 0.3771 0.5000 0.4899; neighbours 3 V at 1.89–2.02 Å
O ×2 at 0.3565 0.5000 0.8361; neighbours 3 V at 1.74–2.26 Å
O ×2 at 0.3072 0.5000 0.1656; neighbours 3 V at 1.88–2.01 Å
O ×2 at 0.2929 0.5000 0.5992; neighbours 1 V at 1.63 Å, 2 Li at 2.02 Å
O ×2 at 0.2646 0.5000 0.8861; neighbours 2 V at 1.65–2.00 Å
O ×2 at 0.2023 0.5000 0.6351; neighbours 2 V at 1.60–2.63 Å
O ×2 at 0.1323 0.5000 0.3639; neighbours 3 V at 1.89–1.97 Å
O ×2 at 0.1647 0.5000 0.9775; neighbours 4 V at 1.88–2.29 Å
O ×2 at 0.1215 0.5000 0.7137; neighbours 3 V at 1.80–2.00 Å
O ×2 at 0.0697 0.5000 0.0410; neighbours 3 V at 1.87–1.99 Å
O ×2 at 0.0489 0.5000 0.4854; neighbours 1 V at 1.60 Å
O ×2 at 0.0299 0.5000 0.7560; neighbours 1 V at 1.64 Å, 2 Li at 2.10 Å
O ×2 at 0.4693 0.0000 0.2429; neighbours 1 V at 1.65 Å, 2 Li at 2.08 Å
O ×2 at 0.4991 0.5000 0.9920; neighbours 2 V at 1.68–1.92 Å
O ×2 at 0.4515 0.0000 0.5156; neighbours 1 V at 1.60 Å
O ×2 at 0.4276 0.0000 0.9575; neighbours 3 V at 1.89–1.96 Å
O ×2 at 0.3787 0.0000 0.2874; neighbours 3 V at 1.79–2.00 Å
O ×2 at 0.3348 0.0000 0.0319; neighbours 4 V at 1.90–2.25 Å
O ×2 at 0.3662 0.0000 0.6350; neighbours 3 V at 1.89–1.98 Å
O ×2 at 0.2983 0.0000 0.3664; neighbours 2 V at 1.61–2.61 Å, 1 Li at 1.97 Å
O ×2 at 0.2340 0.0000 0.1157; neighbours 2 V at 1.65–2.03 Å
O ×2 at 0.2072 0.0000 0.3973; neighbours 1 V at 1.59 Å, 1 Li at 1.90 Å
O ×2 at 0.1922 0.0000 0.8365; neighbours 3 V at 1.88–1.98 Å
O ×2 at 0.1405 0.0000 0.1633; neighbours 3 V at 1.79–2.03 Å
O ×2 at 0.1239 0.0000 0.5118; neighbours 3 V at 1.89–1.98 Å
O ×2 at 0.0595 0.0000 0.2411; neighbours 2 V at 1.63–2.49 Å, 1 Li at 1.92 Å
O ×2 at 0.0988 0.0000 0.9075; neighbours 4 V at 1.90–2.24 Å
Volume 499.1 Å³ per formula unit, formation energy -2.424 eV/atom